Crystal structures (computed, ±5 kJ/mol per atom)

KZrS2
Space group R-3m (No. 166), 12 atoms in the conventional cell
Cell: a = 3.711 Å, c = 22.085 Å
K ×3 at 0.3333 0.6667 0.1667; neighbours 6 S at 3.06 Å
Zr ×3 at 0.0000 0.0000 0.0000; neighbours 6 S at 2.61 Å
S ×6 at 0.6667 0.3333 0.0677; neighbours 3 Zr at 2.61 Å, 3 K at 3.06 Å
Volume 87.8 Å³ per formula unit, formation energy -670 kJ/mol

KSb2
Space group C2/m (No. 12), 12 atoms in the conventional cell
Cell: a = 13.992 Å, b = 4.233 Å, c = 7.016 Å, β = 94.74 °
K ×4 at 0.8661 0.5000 0.3725; neighbours 8 Sb at 3.54–3.86 Å, 5 K at 4.02–4.38 Å
Sb ×4 at 0.6849 0.0000 0.1304; neighbours 2 Sb at 2.87 Å, 4 K at 3.54–3.62 Å
Sb ×4 at 0.9488 0.0000 0.8155; neighbours 3 Sb at 2.85–2.87 Å, 4 K at 3.67–3.86 Å
Volume 103.5 Å³ per formula unit, formation energy -98 kJ/mol

KSb3
Space group C2/c (No. 15), 16 atoms in the conventional cell
Cell: a = 7.170 Å, b = 10.784 Å, c = 8.017 Å, β = 111.31 °
K ×4 at 0.5000 0.7955 0.2500; neighbours 10 Sb at 3.62–4.04 Å, 2 K at 4.41 Å
Sb ×8 at 0.3521 0.5246 0.5735; neighbours 3 Sb at 2.83–2.85 Å, 3 K at 3.73–3.84 Å
Sb ×4 at 0.0000 0.7487 0.2500; neighbours 2 Sb at 2.83 Å, 4 K at 3.62–4.04 Å
Volume 144.4 Å³ per formula unit, formation energy -66 kJ/mol

KSb
Space group P2_1/c (No. 14), 16 atoms in the conventional cell
Cell: a = 7.129 Å, b = 6.878 Å, c = 13.277 Å, β = 115.29 °
K ×4 at 0.2791 0.3999 0.1687; neighbours 7 Sb at 3.49–4.20 Å, 9 K at 3.84–4.75 Å
K ×4 at 0.2617 0.6659 0.4671; neighbours 6 Sb at 3.54–3.77 Å, 8 K at 3.84–4.76 Å
Sb ×4 at 0.1798 0.8994 0.2122; neighbours 2 Sb at 2.85–2.87 Å, 7 K at 3.49–4.20 Å
Sb ×4 at 0.1845 0.1661 0.3793; neighbours 2 Sb at 2.85–2.87 Å, 6 K at 3.53–3.77 Å
Volume 73.6 Å³ per formula unit, formation energy -97 kJ/mol

---

Crystal structures (±0.03 eV/atom)

### KSbSe2
Space group P2/c (No. 13), 16 atoms in the conventional cell
Cell: a = 6.423 Å, b = 6.406 Å, c = 13.124 Å, β = 111.66 °
K ×4 at 0.6379 0.2599 0.6181; neighbours 6 Se at 3.21–3.36 Å
Sb ×4 at 0.9113 0.2119 0.3795; neighbours 4 Se at 2.56–2.91 Å
Se ×4 at 0.1367 0.8152 0.1167; neighbours 2 Sb at 2.56–2.91 Å, 3 K at 3.25–3.27 Å
Se ×4 at 0.2891 0.7642 0.8549; neighbours 2 Sb at 2.57–2.87 Å, 3 K at 3.21–3.36 Å
Volume 125.5 Å³ per formula unit, formation energy -0.777 eV/atom

---

### KSb2Se4
Space group P-1 (No. 2), 14 atoms in the conventional cell
Cell: a = 6.327 Å, b = 6.996 Å, c = 9.421 Å, α = 80.97 °, β = 84.69 °, γ = 73.95 °
K ×2 at 0.8224 0.8102 0.4387; neighbours 10 Se at 3.30–3.93 Å
Sb ×2 at 0.5509 0.4039 0.8320; neighbours 3 Se at 2.58–2.66 Å
Sb ×2 at 0.8376 0.8169 0.9524; neighbours 4 Se at 2.56–2.92 Å
Se ×2 at 0.2246 0.8559 0.8769; neighbours 2 Sb at 2.56–2.92 Å, 1 K at 3.46 Å
Se ×2 at 0.0865 0.4902 0.2181; neighbours 2 Sb at 2.58–2.79 Å, 2 K at 3.30–3.57 Å
Se ×2 at 0.6115 0.3973 0.4163; neighbours 1 Se at 2.39 Å, 1 Sb at 2.66 Å, 4 K at 3.52–3.93 Å
Se ×2 at 0.6789 0.0691 0.7210; neighbours 2 Sb at 2.61–2.66 Å, 3 K at 3.37–3.62 Å
Volume 197.6 Å³ per formula unit, formation energy -0.557 eV/atom